# Mixtures of solids and their lowest-energy products at 0 K (computed)

2 AgCl + Mn ⟶ 2 Ag + MnCl2   -2.48 ± 0.1 eV
Gd2O3 + Ag2O: no products of lower energy found
10 TbBr3 + 7 Ho ⟶ 7 HoBr2 + 2 Tb5Br8   -2.53 ± 0.8 eV
CaI2 + ZnI2: no products of lower energy found

---

# Solid-state reactions, energies at 0 K

6 AgCl + Lu2Te3 -> 3 Ag2Te + 2 LuCl3
Formation energies (kJ/mol): AgCl -127.5; Lu2Te3 -761.1; Ag2Te -32.9; LuCl3 -953.2.
ΔE = 3×(-32.9) + 2×(-953.2) − 6×(-127.5) − 1×(-761.1) ≈ -479 ± 50 kJ/mol

4 LaN + 3 HfCl4 -> 4 LaCl3 + Hf3N4
Formation energies (kJ/mol): LaN -272.2; HfCl4 -1003.1; LaCl3 -1075.6; Hf3N4 -1191.0.
ΔE = 4×(-1075.6) + 1×(-1191.0) − 4×(-272.2) − 3×(-1003.1) ≈ -1395 ± 80 kJ/mol

4 LaN + 3 HfBr4 -> 4 LaBr3 + Hf3N4
Formation energies (kJ/mol): LaN -272; HfBr4 -709; LaBr3 -885; Hf3N4 -1191.
ΔE = 4×(-885) + 1×(-1191) − 4×(-272) − 3×(-709) = -1516 ± 80 kJ/mol

Zn3N2 + Y2Se3 -> 3 ZnSe + 2 YN
Formation energies (kJ/mol): Zn3N2 -23; Y2Se3 -1060; ZnSe -178; YN -372.
ΔE = 3×(-178) + 2×(-372) − 1×(-23) − 1×(-1060) = -195 ± 30 kJ/mol

NdN + LuBr3 -> NdBr3 + LuN
Formation energies (kJ/mol): NdN -304.8; LuBr3 -768.2; NdBr3 -841.7; LuN -386.6.
ΔE = 1×(-841.7) + 1×(-386.6) − 1×(-304.8) − 1×(-768.2) ≈ -155 ± 20 kJ/mol

3 MgTe + 2 LuF3 -> 3 MgF2 + Lu2Te3
Formation energies (kJ/mol): MgTe -207.5; LuF3 -1683.2; MgF2 -1127.3; Lu2Te3 -761.1.
ΔE = 3×(-1127.3) + 1×(-761.1) − 3×(-207.5) − 2×(-1683.2) ≈ -154 ± 40 kJ/mol

---

# Numbers of Cl neighbours of Ag, 124 sites with Cl alone

neighbours: 3, 4, 5, 6
share: 2%, 8%, 7%, 82%